## KJ2P2 (I4/mmm), J = Co, Rh and Ir (calculated, ±0.05 eV per atom)

- KCo2P2: a 3.672 Å, c 13.064 Å, J–P distance 2.21 Å, formation energy from the elements -2.84 eV per formula unit
- KRh2P2: a 3.880 Å, c 12.913 Å, J–P distance 2.33 Å, formation energy from the elements -3.49 eV per formula unit
- KIr2P2: a 3.907 Å, c 12.876 Å, J–P distance 2.34 Å, formation energy from the elements -2.79 eV per formula unit

* * *

## KAO2 (R-3m), A = Sc, Y and La (±0.03 eV per atom)

| compound | a (Å) | c (Å) | volume per formula unit (Å³) | A–O distance (Å) | energy of formation (eV per formula unit) |
| --- | --- | --- | --- | --- | --- |
| KScO2 | 3.204 | 18.236 | 54.0 | 2.14 | -12.52 |
| KYO2 | 3.444 | 18.489 | 63.3 | 2.30 | -12.46 |
| KLaO2 | 3.702 | 18.582 | 73.5 | 2.45 | -11.60 |

* * *

## KX2Cl7 (P2_1/c), X = Sm, Eu, Gd, Tb, Dy, Ho, Er and Tm (±0.03 eV/atom)

compound  a (Å)  b (Å)   c (Å)   β (°)  X–Cl distance (Å)  formation energy (eV/atom)
KSm2Cl7   6.960  12.809  12.488  91.9   2.71               -2.580
KEu2Cl7   6.935  12.720  12.570  91.9   2.70               -2.391
KGd2Cl7   6.906  12.660  12.529  91.7   2.69               -2.573
KTb2Cl7   6.880  12.600  12.532  91.3   2.68               -2.578
KDy2Cl7   6.864  12.582  12.507  91.0   2.67               -2.589
KHo2Cl7   6.844  12.531  12.515  90.7   2.66               -2.591
KEr2Cl7   6.819  12.488  12.526  90.8   2.65               -2.594
KTm2Cl7   6.802  12.429  12.521  90.1   2.63               -2.573